Crystal structures (calculated, ±3 kJ/mol per atom)

BaSrYNbO6
Space group F-43m (No. 216), 40 atoms in the conventional cell
Cell: a = 8.362 Å
Ba ×4 at 0.7500 0.7500 0.2500; neighbours 12 O at 2.96 Å
Sr ×4 at 0.7500 0.7500 0.7500; neighbours 12 O at 2.96 Å
Y ×4 at 0.5000 0.5000 0.0000; neighbours 6 O at 2.20 Å
Nb ×4 at 0.0000 0.5000 0.0000; neighbours 6 O at 1.98 Å
O ×24 at 0.7365 0.0000 0.0000; neighbours 1 Nb at 1.98 Å, 1 Y at 2.20 Å, 2 Sr at 2.96 Å, 2 Ba at 2.96 Å
Volume 146.2 Å³ per formula unit, formation energy -3293 kJ/mol
Same arrangement of atoms: KCaCeFeO6, KPrVWO6, BaSrNdWO6, PrEuHfVO6

---

BaSrYNbO6
Space group P-1 (No. 2), 20 atoms in the conventional cell
Cell: a = 5.886 Å, b = 5.887 Å, c = 8.313 Å, α = 89.95 °, β = 89.85 °, γ = 89.58 °
Ba ×2 at 0.9892 0.9946 0.2500; neighbours 12 O at 2.74–3.44 Å
Sr ×2 at 0.4836 0.4970 0.2503; neighbours 12 O at 2.57–3.32 Å
Y ×1 at 0.0000 0.5000 0.0000; neighbours 6 O at 2.22–2.24 Å
Y ×1 at 0.5000 0.0000 0.5000; neighbours 6 O at 2.22–2.24 Å
Nb ×1 at 0.5000 0.0000 0.0000; neighbours 6 O at 1.98 Å
Nb ×1 at 0.0000 0.5000 0.5000; neighbours 6 O at 1.98–2.00 Å
O ×2 at 0.7611 0.2103 0.9878; neighbours 1 Nb at 1.98 Å, 1 Y at 2.22 Å, 2 Ba at 2.74–2.85 Å, 2 Sr at 2.99–3.20 Å
O ×2 at 0.2661 0.2963 0.5430; neighbours 1 Nb at 2.00 Å, 1 Y at 2.24 Å, 2 Sr at 2.58–2.99 Å, 2 Ba at 2.86–3.44 Å
O ×2 at 0.2938 0.2636 0.9564; neighbours 1 Nb at 2.00 Å, 1 Y at 2.24 Å, 2 Sr at 2.58–3.02 Å, 2 Ba at 2.84–3.42 Å
O ×2 at 0.7907 0.2381 0.5093; neighbours 1 Nb at 1.98 Å, 1 Y at 2.22 Å, 2 Ba at 2.75–2.83 Å, 2 Sr at 3.00–3.19 Å
O ×2 at 0.0451 0.4555 0.2647; neighbours 1 Nb at 1.99 Å, 1 Y at 2.23 Å, 2 Sr at 2.60–3.32 Å, 2 Ba at 2.74–3.19 Å
O ×2 at 0.4752 0.0614 0.2352; neighbours 1 Nb at 1.99 Å, 1 Y at 2.24 Å, 2 Sr at 2.57–3.32 Å, 2 Ba at 2.89–3.05 Å
Volume 144.0 Å³ per formula unit, formation energy -3317 kJ/mol